# Crystal structures of CoH2O2 (calculated, machine-learned potential, ±7 meV/atom)

A) P3m1, 43.1 Å³ per formula unit, relative energy 255 meV/atom
   Co: 6 O at 2.12–2.19 Å
   H: 1 O at 0.98 Å
   H: 1 O at 0.97 Å
   O: 1 H at 0.98 Å, 3 Co at 2.12 Å
   O: 1 H at 0.97 Å, 3 Co at 2.19 Å

B) P-3m1, 39.8 Å³ per formula unit, relative energy 0 meV/atom
   Co: 6 O at 2.10 Å
   H: 1 O at 0.96 Å
   O: 1 H at 0.96 Å, 3 Co at 2.10 Å

C) R-3m, 41.2 Å³ per formula unit, relative energy 10 meV/atom
   Co: 6 O at 2.10 Å
   H: 1 O at 0.96 Å
   O: 1 H at 0.96 Å, 3 Co at 2.10 Å

---

# Crystal structures of CoHO2 (±0.6 kcal/mol)

1) P6_3mc, 30.9 Å³ per formula unit, relative energy 0.1 kcal/mol
   Co: 6 O at 1.89–1.91 Å
   H: 1 O at 1.03 Å
   O: 3 Co at 1.89–1.91 Å, 0 to 1 H at 1.03 Å
2) P-1, 31.0 Å³ per formula unit, relative energy 0.0 kcal/mol
   Co: 6 O at 1.87–1.93 Å
   H: 1 O at 1.03 Å
   O: 0 to 1 H at 1.03 Å, 3 Co at 1.87–1.93 Å
3) R3m, 30.9 Å³ per formula unit, relative energy 0.1 kcal/mol
   Co: 6 O at 1.89–1.91 Å
   H: 1 O at 1.03 Å
   O: 3 Co at 1.89–1.91 Å, 0 to 1 H at 1.03 Å
4) P2_1/c, 30.9 Å³ per formula unit, relative energy 0.2 kcal/mol
   Co: 6 O at 1.87–1.93 Å
   H: 1 O at 1.03 Å
   O: 0 to 1 H at 1.03 Å, 3 Co at 1.87–1.93 Å

---

# Relaxed crystal structures (±5 kJ/mol per atom)

### Co5H10P4O20
Space group C2/c (No. 15), 156 atoms in the conventional cell
Cell: a = 17.186 Å, b = 8.880 Å, c = 9.257 Å, β = 96.32 °
Co ×8 at 0.8159 0.9135 0.1860
Co ×4 at 0.0000 0.6015 0.7500
Co ×8 at 0.8252 0.5239 0.1310
P ×8 at 0.5831 0.8212 0.5923
P ×8 at 0.8390 0.7597 0.8708
H ×8 at 0.7356 0.1484 0.0910
H ×8 at 0.7976 0.1248 0.9775
H ×8 at 0.9325 0.0892 0.2184
H ×8 at 0.9636 0.9405 0.1426
H ×8 at 0.9766 0.2216 0.4869
O ×8 at 0.8355 0.7328 0.0350
O ×8 at 0.9257 0.7649 0.8386
O ×8 at 0.5781 0.9354 0.7130
O ×8 at 0.7028 0.8700 0.2165
O ×8 at 0.7969 0.0936 0.3254
O ×8 at 0.7586 0.0730 0.0314
O ×8 at 0.9192 0.0070 0.1494
O ×8 at 0.5836 0.8950 0.4432
O ×8 at 0.8438 0.7741 0.3659
O ×8 at 0.5102 0.7145 0.5826
Volume 351.0 Å³ per formula unit, formation energy -6566 kJ/mol

---

### CoH16P2O10
Space group I4_1/acd (No. 142), 232 atoms in the conventional cell, origin choice 2
Cell: a = 10.303 Å, c = 20.292 Å
Co ×8 at 0.5000 0.7500 0.1250
P ×16 at 0.7411 0.5000 0.2500
H ×32 at 0.8242 0.4249 0.2887
H ×32 at 0.5564 0.6959 0.2538
H ×32 at 0.5584 0.4937 0.1511
H ×32 at 0.4461 0.4953 0.0962
O ×32 at 0.6626 0.5886 0.2944
O ×16 at 0.5000 0.7500 0.2265
O ×32 at 0.5072 0.5481 0.1214
Volume 269.3 Å³ per formula unit, formation energy -3230 kJ/mol
Same arrangement of atoms: MgH16P2O10

---

### Co3H2P2O9
Space group P2_1/c (No. 14), 64 atoms in the conventional cell
Cell: a = 8.667 Å, b = 4.852 Å, c = 16.771 Å, β = 95.65 °
Co ×4 at 0.0676 0.2078 0.8460
Co ×4 at 0.8294 0.7943 0.9423
Co ×4 at 0.5655 0.0078 0.6758
P ×4 at 0.1833 0.7076 0.9454
P ×4 at 0.2653 0.0173 0.7210
H ×4 at 0.5866 0.2916 0.4352
H ×4 at 0.5707 0.9458 0.0910
O ×4 at 0.1401 0.3982 0.9517
O ×4 at 0.7515 0.7572 0.2145
O ×4 at 0.3176 0.7493 0.3966
O ×4 at 0.8869 0.1373 0.2887
O ×4 at 0.0366 0.6486 0.4026
O ×4 at 0.4770 0.2646 0.4178
O ×4 at 0.2157 0.8228 0.0302
O ×4 at 0.5947 0.1705 0.2552
O ×4 at 0.6885 0.6594 0.8557
Volume 175.5 Å³ per formula unit, formation energy -2900 kJ/mol

---

# Relaxed crystal structures (±0.07 eV/atom)

Li2CoH12S2O14
Space group P2_1/c (No. 14), 62 atoms in the conventional cell
Cell: a = 5.314 Å, b = 12.660 Å, c = 8.443 Å, β = 100.34 °
Li ×4 at 0.1903 0.3952 0.8533
Co ×2 at 0.5000 0.0000 0.0000
H ×4 at 0.8461 0.0847 0.8758
H ×4 at 0.6172 0.8087 0.8912
H ×4 at 0.1572 0.8442 0.9696
H ×4 at 0.5702 0.3679 0.7413
H ×4 at 0.6085 0.6078 0.7825
H ×4 at 0.1411 0.0634 0.7557
S ×4 at 0.2478 0.6406 0.9479
O ×4 at 0.8196 0.0836 0.9865
O ×4 at 0.8323 0.3821 0.8975
O ×4 at 0.5931 0.8755 0.8340
O ×4 at 0.1157 0.7333 0.8711
O ×4 at 0.5291 0.6569 0.9748
O ×4 at 0.3118 0.0855 0.8069
O ×4 at 0.1853 0.5492 0.8371
Volume 279.4 Å³ per formula unit, formation energy -1.428 eV/atom

LiGaO2
Space group R-3m (No. 166), 12 atoms in the conventional cell
Cell: a = 2.897 Å, c = 14.338 Å
Li ×3 at 0.3333 0.6667 0.6667
Ga ×3 at 0.6667 0.3333 0.8333
O ×6 at 0.3333 0.6667 0.9081
Volume 34.7 Å³ per formula unit, formation energy -2.327 eV/atom
Same arrangement of atoms: YUS2, NaCeS2, SmEuSe2, NaGdS2

K
Space group Immm (No. 71), 2 atoms in the conventional cell
Cell: a = 4.644 Å, b = 4.665 Å, c = 6.500 Å
K ×2 at 0.5000 0.5000 0.5000
Volume 70.4 Å³ per formula unit, formation energy 0.000 eV/atom

HoCoGa5
Space group P4/mmm (No. 123), 7 atoms in the conventional cell
Cell: a = 4.170 Å, c = 6.734 Å
Ho ×1 at 0.5000 0.5000 0.0000
Ga ×1 at 0.0000 0.0000 0.0000
Ga ×4 at 0.5000 0.0000 0.3088
Co ×1 at 0.5000 0.5000 0.5000
Volume 117.1 Å³ per formula unit, formation energy -0.539 eV/atom
Same arrangement of atoms: YbCoIn5, UPtGa5, NpFeGa5, TbRhIn5

K3RhF6
Space group R-3m (No. 166), 30 atoms in the conventional cell
Cell: a = 10.271 Å, c = 8.452 Å
K ×9 at 0.1667 0.3333 0.8333
Rh ×3 at 0.6667 0.3333 0.3333
F ×18 at 0.4790 0.2395 0.4587
Volume 257.5 Å³ per formula unit, formation energy -2.480 eV/atom
Same arrangement of atoms: K3CrF6, K3IrF6, Rb3RuF6, K3AsF6

Dy2CoGe6
Space group Amm2 (No. 38), 18 atoms in the conventional cell
Cell: a = 4.013 Å, b = 3.948 Å, c = 21.316 Å
Dy ×2 at 0.5000 0.5000 0.2780
Dy ×2 at 0.5000 0.0000 0.1128
Co ×2 at 0.0000 0.5000 0.0554
Ge ×2 at 0.5000 0.0000 0.4993
Ge ×2 at 0.5000 0.0000 0.3830
Ge ×2 at 0.0000 0.5000 0.4985
Ge ×2 at 0.0000 0.5000 0.3817
Ge ×2 at 0.0000 0.5000 0.1621
Ge ×2 at 0.0000 0.0000 0.2365
Volume 168.8 Å³ per formula unit, formation energy -0.534 eV/atom

CaWSi2O6
Space group Pbca (No. 61), 80 atoms in the conventional cell
Cell: a = 5.390 Å, b = 19.514 Å, c = 9.781 Å
Ca ×8 at 0.6244 0.6255 0.6418
Si ×8 at 0.5607 0.2242 0.1753
Si ×8 at 0.7648 0.5136 0.3362
W ×8 at 0.3642 0.1243 0.4617
O ×8 at 0.9504 0.6890 0.0275
O ×8 at 0.3125 0.9386 0.5336
O ×8 at 0.7686 0.0693 0.8589
O ×8 at 0.9843 0.9712 0.7231
O ×8 at 0.9454 0.8045 0.1884
O ×8 at 0.1606 0.6910 0.2756
Volume 128.6 Å³ per formula unit, formation energy -2.500 eV/atom

UPtGa5
Space group P4/mmm (No. 123), 7 atoms in the conventional cell
Cell: a = 4.304 Å, c = 6.831 Å
U ×1 at 0.5000 0.5000 0.0000
Ga ×1 at 0.0000 0.0000 0.0000
Ga ×4 at 0.0000 0.5000 0.7036
Pt ×1 at 0.5000 0.5000 0.5000
Volume 126.6 Å³ per formula unit, formation energy -0.565 eV/atom
Same arrangement of atoms: UCoGa5, TmCoGa5, HoRhIn5, LaRhIn5